# Crystal structure (calculated, from a machine-learned potential, ±0.05 eV/atom)

Cs3Ni
Space group P1 (No. 1), 4 atoms in the conventional cell
Cell: a = 4.742 Å, b = 8.224 Å, c = 8.297 Å, α = 107.99 °, β = 106.33 °, γ = 106.70 °
Cs ×1 at 0.4655 0.7986 0.1310; neighbours 2 Ni at 3.56 Å, 11 Cs at 4.43–5.41 Å
Cs ×1 at 0.4681 0.1311 0.8005; neighbours 2 Ni at 3.55 Å, 11 Cs at 4.43–5.41 Å
Cs ×1 at 0.9312 0.4339 0.4340; neighbours 2 Ni at 3.47 Å, 10 Cs at 4.54–5.09 Å
Ni ×1 at 0.1352 0.1365 0.1345; neighbours 6 Cs at 3.47–3.56 Å
Volume 269.4 Å³ per formula unit, formation energy 0.497 eV/atom

* * *

# Crystal structures (±1.2 kcal/mol per atom)

### Cs2NiO2
Space group I4/mmm (No. 139), 10 atoms in the conventional cell
Cell: a = 4.355 Å, c = 13.576 Å
Cs ×4 at 0.5000 0.5000 0.8468; neighbours 5 O at 3.01–3.10 Å
Ni ×2 at 0.5000 0.5000 0.5000; neighbours 2 O at 1.70 Å
O ×4 at 0.5000 0.5000 0.6250; neighbours 1 Ni at 1.70 Å, 5 Cs at 3.01–3.10 Å
Volume 128.7 Å³ per formula unit, formation energy -156 kcal/mol

### CsNiO2
Space group Fd-3m (No. 227), 32 atoms in the conventional cell, origin choice 2
Cell: a = 8.341 Å
Cs ×8 at 0.8750 0.8750 0.3750; neighbours 12 O at 3.46 Å
Ni ×8 at 0.8750 0.8750 0.8750; neighbours 4 O at 1.81 Å
O ×16 at 0.5000 0.5000 0.0000; neighbours 2 Ni at 1.81 Å, 6 Cs at 3.46 Å
Volume 72.5 Å³ per formula unit, formation energy -106 kcal/mol

### CsNiP
Space group Imm2 (No. 44), 12 atoms in the conventional cell
Cell: a = 5.051 Å, b = 5.923 Å, c = 11.800 Å
Cs ×2 at 0.0000 0.0000 0.3928; neighbours 6 P at 3.53–3.89 Å, 6 Ni at 3.59–4.46 Å, 8 Cs at 3.91–5.92 Å
Cs ×2 at 0.0000 0.5000 0.6089; neighbours 6 P at 3.61–3.89 Å, 6 Ni at 3.67–4.36 Å, 8 Cs at 3.91–5.92 Å
Ni ×4 at 0.7675 0.5000 0.2533; neighbours 2 P at 2.10–2.14 Å, 2 Ni at 2.35–2.70 Å, 6 Cs at 3.59–4.46 Å
P ×2 at 0.5000 0.0000 0.6016; neighbours 2 Ni at 2.14 Å, 6 Cs at 3.53–3.89 Å
P ×2 at 0.5000 0.5000 0.3899; neighbours 2 Ni at 2.10 Å, 6 Cs at 3.61–3.89 Å
Volume 88.3 Å³ per formula unit, formation energy -8 kcal/mol

### Cs2NiP2S6
Space group P2_1/c (No. 14), 22 atoms in the conventional cell
Cell: a = 5.923 Å, b = 12.539 Å, c = 9.325 Å, β = 125.74 °
Cs ×4 at 0.2050 0.6720 0.4700; neighbours 12 S at 3.53–4.09 Å
Ni ×2 at 0.5000 0.0000 0.5000; neighbours 6 S at 2.46–2.57 Å
P ×4 at 0.8326 0.9611 0.3783; neighbours 3 S at 2.00–2.02 Å, 1 P at 2.19 Å
S ×4 at 0.9829 0.4239 0.2395; neighbours 1 P at 2.00 Å, 1 Ni at 2.57 Å, 4 Cs at 3.53–4.09 Å
S ×4 at 0.5224 0.0695 0.2613; neighbours 1 P at 2.02 Å, 1 Ni at 2.46 Å, 4 Cs at 3.60–3.83 Å
S ×4 at 0.7085 0.6590 0.9619; neighbours 1 P at 2.02 Å, 1 Ni at 2.48 Å, 4 Cs at 3.59–3.85 Å
Volume 281.0 Å³ per formula unit, formation energy -219 kcal/mol